# Crystal structures (calculated, machine-learned potential, ±0.7 kcal/mol per atom)

MgCrF6
Space group R-3 (No. 148), 24 atoms in the conventional cell
Cell: a = 4.981 Å, c = 13.149 Å
Mg ×3; neighbours 6 F at 1.97 Å
Cr ×3; neighbours 6 F at 1.81 Å
F ×18; neighbours 1 Cr at 1.81 Å, 1 Mg at 1.97 Å
Volume 94.3 Å³ per formula unit, formation energy -558 kcal/mol
Same arrangement of atoms: ZnTiF6, NiRhF6, ZnSnF6, MgBiF6

Na2MgCrF7
Space group Imma (No. 74), 44 atoms in the conventional cell
Cell: a = 7.115 Å, b = 10.154 Å, c = 7.364 Å
Na ×4; neighbours 8 F at 2.20–2.78 Å
Na ×4; neighbours 8 F at 2.41–2.72 Å
Mg ×4; neighbours 6 F at 1.91–1.96 Å
Cr ×4; neighbours 6 F at 1.89–1.92 Å
F ×8; neighbours 1 Cr at 1.92 Å, 3 Na at 2.20–2.41 Å
F ×16; neighbours 1 Cr at 1.89 Å, 1 Mg at 1.96 Å, 2 Na at 2.50–2.72 Å
F ×4; neighbours 2 Mg at 1.91 Å, 2 Na at 2.78 Å
Volume 133.0 Å³ per formula unit, formation energy -835 kcal/mol

Na3Mg4CrSi8O22F2
Space group P1 (No. 1), 80 atoms in the conventional cell
Cell: a = 7.762 Å, b = 8.141 Å, c = 14.631 Å, α = 91.22 °, β = 97.61 °, γ = 105.94 °
Na: neighbours 5 to 6 O at 2.13–2.99 Å, 0 to 1 F at 2.75 Å
Mg: neighbours 5 to 6 O at 1.88–2.59 Å, 0 to 1 F at 2.13–2.24 Å
Cr: neighbours 6 O at 1.90–2.31 Å
Si: neighbours 2 to 5 O at 1.58–1.93 Å, 0 to 1 F at 1.72–1.75 Å
O: neighbours 0 to 2 Si at 1.58–1.93 Å, 0 to 2 Na at 2.13–2.99 Å, 0 to 3 Mg at 1.88–2.59 Å, 0 to 1 Cr at 1.90–2.31 Å, 0 to 1 O at 1.48 Å
F: neighbours 1 Si at 1.72–1.75 Å, 0 to 1 Na at 2.75 Å, 0 to 2 Mg at 2.13–2.24 Å
Volume 439.8 Å³ per formula unit, formation energy -2541 kcal/mol

Na3Mg4CrSi8O22F2
Space group C2/c (No. 15), 160 atoms in the conventional cell
Cell: a = 9.672 Å, b = 17.709 Å, c = 10.539 Å, β = 103.58 °
Na ×4; neighbours 6 O at 2.39–2.80 Å
Na ×8; neighbours 8 O at 2.32–2.93 Å
Mg ×4; neighbours 2 F at 2.01 Å, 4 O at 2.02–2.07 Å
Mg ×8; neighbours 4 O at 2.00–2.09 Å, 2 F at 2.04 Å
Mg ×4; neighbours 6 O at 1.97–2.19 Å
Cr ×4; neighbours 6 O at 1.92–2.08 Å
Si ×8; neighbours 4 O at 1.60–1.67 Å
Si ×8; neighbours 4 O at 1.57–1.66 Å
Si ×8; neighbours 4 O at 1.60–1.64 Å
Si ×8; neighbours 4 O at 1.61–1.63 Å
O ×8; neighbours 2 Si at 1.62–1.65 Å, 2 Na at 2.73–2.93 Å
O ×8; neighbours 1 Si at 1.60 Å, 1 Cr at 1.92 Å, 1 Na at 2.36 Å
O ×8; neighbours 2 Si at 1.61–1.66 Å, 2 Na at 2.80–2.89 Å
O ×8; neighbours 1 Si at 1.57 Å, 1 Mg at 1.97 Å, 1 Na at 2.32 Å
O ×8; neighbours 1 Si at 1.63 Å, 1 Cr at 1.99 Å, 1 Mg at 2.03 Å, 1 Na at 2.39 Å
O ×8; neighbours 1 Si at 1.60 Å, 3 Mg at 2.02–2.19 Å
O ×8; neighbours 2 Si at 1.63 Å, 1 Na at 2.39 Å
O ×8; neighbours 2 Si at 1.61–1.67 Å, 1 Na at 2.49 Å
O ×8; neighbours 1 Si at 1.60 Å, 2 Mg at 2.00–2.07 Å, 1 Na at 2.38 Å
O ×8; neighbours 1 Si at 1.62 Å, 2 Mg at 2.07–2.09 Å, 1 Cr at 2.08 Å
O ×8; neighbours 2 Si at 1.61–1.66 Å, 1 Na at 2.52 Å
F ×8; neighbours 3 Mg at 2.01–2.05 Å
Volume 438.7 Å³ per formula unit, formation energy -2887 kcal/mol

MgCrSF5
Space group P1 (No. 1), 16 atoms in the conventional cell
Cell: a = 5.537 Å, b = 6.417 Å, c = 7.356 Å, α = 68.68 °, β = 87.06 °, γ = 64.69 °
Mg ×1; neighbours 6 F at 1.87–2.15 Å
Mg ×1; neighbours 5 F at 1.84–2.23 Å
Cr ×1; neighbours 4 F at 1.89–1.93 Å, 1 S at 2.38 Å
Cr ×1; neighbours 6 F at 1.90–1.94 Å
S ×1; neighbours 1 S at 1.92 Å, 1 Cr at 2.38 Å
S ×1; neighbours 1 F at 1.76 Å, 1 S at 1.92 Å
F ×1; neighbours 1 Cr at 1.90 Å, 1 Mg at 1.93 Å
F ×1; neighbours 2 Mg at 1.84–1.87 Å
F ×1; neighbours 1 Cr at 1.91 Å, 1 Mg at 1.95 Å
F ×1; neighbours 1 S at 1.76 Å, 1 Mg at 2.13 Å
F ×1; neighbours 1 Mg at 1.90 Å, 1 Cr at 1.91 Å
F ×1; neighbours 1 Cr at 1.94 Å, 2 Mg at 1.96–2.15 Å
F ×1; neighbours 1 Cr at 1.89 Å, 1 Mg at 1.94 Å
F ×1; neighbours 1 Cr at 1.93 Å, 2 Mg at 1.98–2.23 Å
F ×1; neighbours 2 Cr at 1.91–1.93 Å
F ×1; neighbours 2 Cr at 1.91–1.93 Å
Volume 109.2 Å³ per formula unit, formation energy -506 kcal/mol

MnCrF5
Space group C2/c (No. 15), 28 atoms in the conventional cell
Cell: a = 8.587 Å, b = 6.256 Å, c = 7.350 Å, β = 115.41 °
Mn ×4; neighbours 7 F at 2.02–2.38 Å
Cr ×4; neighbours 6 F at 1.87–1.92 Å
F ×8; neighbours 1 Cr at 1.87 Å, 1 Mn at 2.02 Å
F ×4; neighbours 2 Cr at 1.92 Å, 1 Mn at 2.36 Å
F ×8; neighbours 1 Cr at 1.90 Å, 2 Mn at 2.14–2.38 Å
Volume 89.2 Å³ per formula unit, formation energy -478 kcal/mol

NaMnCrF6
Space group P321 (No. 150), 27 atoms in the conventional cell
Cell: a = 8.957 Å, c = 4.943 Å
Na ×3; neighbours 6 F at 2.23–2.36 Å
Mn ×3; neighbours 6 F at 2.08–2.15 Å
Cr ×2; neighbours 6 F at 1.90 Å
Cr ×1; neighbours 6 F at 1.90 Å
F ×6; neighbours 1 Cr at 1.91 Å, 1 Mn at 2.13 Å, 1 Na at 2.27 Å
F ×6; neighbours 1 Cr at 1.90 Å, 1 Mn at 2.15 Å, 1 Na at 2.23 Å
F ×6; neighbours 1 Cr at 1.90 Å, 1 Mn at 2.08 Å, 1 Na at 2.36 Å
Volume 114.5 Å³ per formula unit, formation energy -629 kcal/mol
Same arrangement of atoms: LiFeTiF6, NaMnFeF6, LiZnInF6, LiCoTiF6

Na2MnCrF7
Space group P3_121 (No. 152), 66 atoms in the conventional cell
Cell: a = 7.368 Å, c = 18.079 Å
Na ×6; neighbours 7 F at 2.28–2.67 Å
Na ×3; neighbours 6 F at 2.35–2.65 Å
Na ×3; neighbours 8 F at 2.13–2.84 Å
Mn ×6; neighbours 6 F at 2.06–2.10 Å
Cr ×3; neighbours 6 F at 1.90–1.92 Å
Cr ×3; neighbours 6 F at 1.88–1.91 Å
F ×6; neighbours 2 Mn at 2.06 Å, 2 Na at 2.47–2.84 Å
F ×6; neighbours 1 Cr at 1.91 Å, 1 Mn at 2.10 Å, 2 Na at 2.58–2.66 Å
F ×6; neighbours 1 Cr at 1.92 Å, 3 Na at 2.28–2.65 Å
F ×6; neighbours 1 Cr at 1.90 Å, 1 Mn at 2.09 Å, 2 Na at 2.59–2.67 Å
F ×6; neighbours 1 Cr at 1.88 Å, 1 Mn at 2.06 Å, 1 Na at 2.41 Å
F ×6; neighbours 1 Cr at 1.90 Å, 3 Na at 2.13–2.43 Å
F ×6; neighbours 1 Cr at 1.91 Å, 1 Mn at 2.08 Å, 1 Na at 2.63 Å
Volume 141.7 Å³ per formula unit, formation energy -768 kcal/mol
Same arrangement of atoms: Na2MnGaF7

### CrMoF6
Space group R-3 (No. 148), 24 atoms in the conventional cell
Cell: a = 5.044 Å, c = 13.765 Å
Cr ×3 at 0.3333 0.6667 0.6667; neighbours 6 F at 1.91 Å
Mo ×3 at 0.6667 0.3333 0.8333; neighbours 6 F at 2.04 Å
F ×18 at 0.0135 0.3736 0.7472; neighbours 1 Cr at 1.91 Å, 1 Mo at 2.04 Å
Volume 101.1 Å³ per formula unit, formation energy -497 kcal/mol

### CrNF4
Space group P2_12_12 (No. 18), 24 atoms in the conventional cell
Cell: a = 7.221 Å, b = 7.360 Å, c = 7.069 Å
Cr ×4 at 0.7461 0.7485 0.0027; neighbours 6 F at 1.71–2.08 Å
N ×2 at 0.5000 0.0000 0.4910
N ×2 at 0.0000 0.0000 0.5503
F ×4 at 0.9963 0.6973 0.9412; neighbours 2 Cr at 1.89 Å
F ×4 at 0.7898 0.0184 0.9305; neighbours 2 Cr at 1.78–2.08 Å
F ×4 at 0.6968 0.7440 0.7660; neighbours 1 Cr at 1.71 Å
F ×4 at 0.6887 0.3387 0.7834; neighbours 1 Cr at 1.72 Å
Volume 93.9 Å³ per formula unit, formation energy -163 kcal/mol

### Na5Cr3F14
Space group P2_1/c (No. 14), 44 atoms in the conventional cell
Cell: a = 7.243 Å, b = 7.162 Å, c = 12.575 Å, β = 124.30 °
Na ×4 at 0.0087 0.8032 0.7473; neighbours 7 F at 2.22–2.82 Å
Na ×2 at 0.5000 0.5000 0.0000; neighbours 8 F at 2.39–2.85 Å
Na ×4 at 0.4846 0.2405 0.7615; neighbours 6 F at 2.26–2.69 Å
Cr ×2 at 0.0000 0.0000 0.0000; neighbours 6 F at 1.87–1.90 Å
Cr ×2 at 0.0000 0.0000 0.5000; neighbours 6 F at 1.89–1.93 Å
Cr ×2 at 0.5000 0.0000 0.0000; neighbours 6 F at 1.89 Å
F ×4 at 0.9507 0.0660 0.6278; neighbours 1 Cr at 1.89 Å, 3 Na at 2.22–2.75 Å
F ×4 at 0.3162 0.5000 0.1175; neighbours 1 Cr at 1.90 Å, 3 Na at 2.29–2.48 Å
F ×4 at 0.0165 0.2519 0.4515; neighbours 2 Cr at 1.90–1.93 Å, 1 Na at 2.43 Å
F ×4 at 0.7457 0.0784 0.9942; neighbours 2 Cr at 1.89–1.91 Å, 2 Na at 2.69–2.82 Å
F ×4 at 0.3891 0.6618 0.3575; neighbours 1 Cr at 1.89 Å, 3 Na at 2.26–2.85 Å
F ×4 at 0.6494 0.7087 0.6079; neighbours 1 Cr at 1.89 Å, 3 Na at 2.27–2.39 Å
F ×4 at 0.1848 0.4447 0.6761; neighbours 1 Cr at 1.87 Å, 2 Na at 2.32 Å
Volume 269.4 Å³ per formula unit, formation energy -1546 kcal/mol